## Crystal structures (computed, ±0.07 eV per atom)

NpAs
Space group Pm-3m (No. 221), 2 atoms in the conventional cell
Cell: a = 3.520 Å
Np ×1 at 0.0000 0.0000 0.0000; neighbours 8 As at 3.05 Å, 6 Np at 3.52 Å
As ×1 at 0.5000 0.5000 0.5000; neighbours 8 Np at 3.05 Å
Volume 43.6 Å³ per formula unit, formation energy -1.95 eV per formula unit
Same arrangement of atoms: ZrZn, MgAl, MnSb, ScHg

---

NpAs
Space group Fm-3m (No. 225), 8 atoms in the conventional cell
Cell: a = 5.839 Å
Np ×4 at 0.5000 0.0000 0.0000; neighbours 6 As at 2.92 Å, 12 Np at 4.13 Å
As ×4 at 0.5000 0.5000 0.0000; neighbours 6 Np at 2.92 Å
Volume 49.8 Å³ per formula unit, formation energy -2.54 eV per formula unit
Same arrangement of atoms: MoP, ZrPb, PuP, YbZn

---

Np3As
Space group I4/mmm (No. 139), 8 atoms in the conventional cell
Cell: a = 4.304 Å, c = 8.844 Å
Np ×4 at 0.5000 0.0000 0.7500; neighbours 14 Np at 3.04–4.42 Å, 4 As at 3.09 Å
Np ×2 at 0.0000 0.0000 0.5000; neighbours 4 As at 3.04 Å, 12 Np at 3.09–4.30 Å
As ×2 at 0.0000 0.0000 0.0000; neighbours 12 Np at 3.04–3.09 Å
Volume 81.9 Å³ per formula unit, formation energy -1.33 eV per formula unit
Same arrangement of atoms: MgCe3, Pa3Tl, MgNp3

---

Np3As4
Space group I-43d (No. 220), 28 atoms in the conventional cell
Cell: a = 8.497 Å
Np ×12 at 0.1250 0.0000 0.7500; neighbours 8 As at 2.90–2.98 Å, 8 Np at 3.97 Å
As ×16 at 0.3290 0.3290 0.3290; neighbours 6 Np at 2.90–2.98 Å
Volume 153.4 Å³ per formula unit, formation energy -7.68 eV per formula unit
Same arrangement of atoms: U3Te4, U3Sb4, La3Te4, Th3Sb4

---

NpAsS
Space group P4/nmm (No. 129), 6 atoms in the conventional cell, origin choice 2
Cell: a = 3.863 Å, c = 8.303 Å
Np ×2 at 0.2500 0.2500 0.7145; neighbours 5 S at 2.82–2.87 Å, 4 As at 3.06 Å
As ×2 at 0.7500 0.2500 0.0000; neighbours 4 As at 2.73 Å, 4 Np at 3.06 Å
S ×2 at 0.2500 0.2500 0.3694; neighbours 5 Np at 2.82–2.87 Å
Volume 62.0 Å³ per formula unit, formation energy -4.67 eV per formula unit
Same arrangement of atoms: UAsS, NdSbSe, UGeS

---

NpAsSe
Space group P4/nmm (No. 129), 6 atoms in the conventional cell, origin choice 2
Cell: a = 3.953 Å, c = 8.546 Å
Np ×2 at 0.2500 0.2500 0.7277; neighbours 5 Se at 2.92–3.05 Å, 4 As at 3.05 Å
As ×2 at 0.2500 0.7500 0.0000; neighbours 4 As at 2.79 Å, 4 Np at 3.05 Å
Se ×2 at 0.7500 0.7500 0.6291; neighbours 5 Np at 2.92–3.05 Å
Volume 66.8 Å³ per formula unit, formation energy -4.25 eV per formula unit
Same arrangement of atoms: ZrGeS, PrSbSe, ZrSiS

---

NpAsTe
Space group P4/nmm (No. 129), 6 atoms in the conventional cell, origin choice 2
Cell: a = 4.096 Å, c = 8.917 Å
Np ×2 at 0.2500 0.2500 0.7493; neighbours 4 As at 3.03 Å, 5 Te at 3.10–3.34 Å, 4 Np at 4.10 Å
Te ×2 at 0.7500 0.7500 0.6252; neighbours 5 Np at 3.10–3.34 Å
As ×2 at 0.2500 0.7500 0.0000; neighbours 4 Np at 3.03 Å
Volume 74.8 Å³ per formula unit, formation energy -3.30 eV per formula unit

---

Np2AsTe2
Space group Immm (No. 71), 10 atoms in the conventional cell
Cell: a = 4.145 Å, b = 7.320 Å, c = 9.003 Å
Np ×4 at 0.0000 0.2584 0.5000; neighbours 2 As at 2.81 Å, 6 Te at 3.25–3.32 Å, 4 Np at 3.54–4.14 Å
Te ×4 at 0.0000 0.0000 0.8037; neighbours 6 Np at 3.25–3.32 Å
As ×2 at 0.5000 0.0000 0.5000; neighbours 4 Np at 2.81 Å
Volume 136.6 Å³ per formula unit, formation energy -5.31 eV per formula unit

## Crystal structure (±0.7 kcal/mol per atom)

As2O3
Space group P2_1/c (No. 14), 20 atoms in the conventional cell
Cell: a = 5.490 Å, b = 6.832 Å, c = 8.535 Å, β = 109.25 °
As ×4; neighbours 2 O at 1.80–1.91 Å, 1 As at 2.48 Å
As ×4; neighbours 2 O at 1.83–1.85 Å, 1 As at 2.48 Å
O ×4; neighbours 1 O at 1.48 Å, 1 As at 1.85 Å
O ×4; neighbours 2 As at 1.80–1.83 Å
O ×4; neighbours 1 O at 1.48 Å, 1 As at 1.91 Å
Volume 75.6 Å³ per formula unit, formation energy -57 kcal/mol